# Crystal structure (calculated, from a machine-learned potential, ±3 kJ/mol per atom)

AgCoN6O8
Space group P4/nnc (No. 126), 32 atoms in the conventional cell
Cell: a = 6.790 Å, c = 12.241 Å
Co ×2; neighbours 8 O at 2.22 Å
Ag ×2; neighbours 6 N at 2.20–2.72 Å
N ×8; neighbours 2 O at 1.24 Å, 1 Ag at 2.20 Å
N ×4; neighbours 1 Ag at 2.72 Å
O ×16; neighbours 1 N at 1.24 Å, 1 Co at 2.22 Å
Volume 282.2 Å³ per formula unit, formation energy 742 kJ/mol